Crystal structures of N3Se2O8 (calculated, ±2 kcal/mol)

a) P1, 243.0 Å³ per formula unit, energy above the lowest 96.0 kcal/mol; a = 5.018 Å, b = 10.253 Å, c = 10.333 Å, α = 66.4 °, β = 86.3 °, γ = 89.7 °
   Se: 4 O at 1.58–1.80 Å, 1 Se at 2.67 Å
   N: 0 to 1 N at 1.10 Å
   O: 0 to 2 Se at 1.58–1.80 Å, 0 to 1 O at 1.21 Å

b) P1, 201.8 Å³ per formula unit, energy above the lowest 0.0 kcal/mol; a = 5.672 Å, b = 6.266 Å, c = 6.563 Å, α = 64.6 °, β = 88.2 °, γ = 74.2 °
   Se: 4 O at 1.59–1.80 Å
   N: 0 to 1 O at 1.07 Å, 0 to 1 N at 1.10 Å
   O: 0 to 2 Se at 1.59–1.80 Å, 0 to 1 N at 1.07 Å